# Crystal structures (computed, ±0.7 kcal/mol per atom)

### Li8Mn3TiP6O24
Space group R3 (No. 146), 126 atoms in the conventional cell
Cell: a = 8.411 Å, c = 23.073 Å
Li ×3 at 0.0000 0.0000 0.0408; neighbours 3 O at 1.95 Å
Li ×9 at 0.0295 0.6913 0.1126; neighbours 4 O at 1.90–2.36 Å
Li ×3 at 0.3333 0.6667 0.2171; neighbours 3 O at 1.93 Å
Li ×9 at 0.9990 0.3637 0.2828; neighbours 4 O at 1.94–2.06 Å
Ti ×3 at 0.6667 0.3333 0.1807; neighbours 6 O at 1.93–2.02 Å
Mn ×3 at 0.0000 0.0000 0.1564; neighbours 6 O at 2.02–2.25 Å
Mn ×3 at 0.3333 0.6667 0.3301; neighbours 6 O at 2.06–2.21 Å
Mn ×3 at 0.3333 0.6667 0.0147; neighbours 6 O at 2.24 Å
P ×9 at 0.9628 0.3264 0.0803; neighbours 4 O at 1.52–1.57 Å
P ×9 at 0.9954 0.6935 0.2459; neighbours 4 O at 1.51–1.57 Å
O ×9 at 0.0586 0.2144 0.0882; neighbours 1 P at 1.53 Å, 2 Li at 1.91–1.95 Å, 1 Mn at 2.25 Å
O ×9 at 0.8274 0.2892 0.1321; neighbours 1 P at 1.57 Å, 1 Ti at 1.93 Å, 1 Li at 2.36 Å
O ×9 at 0.0995 0.5314 0.0776; neighbours 1 P at 1.52 Å, 1 Li at 1.90 Å, 1 Mn at 2.24 Å
O ×9 at 0.4052 0.1531 0.0256; neighbours 1 P at 1.52 Å, 1 Li at 1.97 Å, 1 Mn at 2.06 Å
O ×9 at 0.0173 0.7845 0.1876; neighbours 1 P at 1.51 Å, 1 Li at 1.92 Å, 1 Mn at 2.02 Å
O ×9 at 0.8768 0.4804 0.2354; neighbours 1 P at 1.57 Å, 1 Ti at 2.02 Å, 1 Li at 2.06 Å
O ×9 at 0.8505 0.0989 0.2909; neighbours 1 P at 1.53 Å, 1 Li at 1.94 Å, 1 Mn at 2.25 Å
O ×9 at 0.1884 0.7373 0.2642; neighbours 1 P at 1.53 Å, 2 Li at 1.93–2.00 Å, 1 Mn at 2.21 Å
Volume 471.2 Å³ per formula unit, formation energy −2534 kcal/mol

### Na2LiCl3
Space group I4/mmm (No. 139), 12 atoms in the conventional cell
Cell: a = 3.858 Å, c = 16.156 Å
Na ×4 at 0.5000 0.5000 0.8339; neighbours 6 Cl at 2.68–2.80 Å
Li ×2 at 0.5000 0.5000 0.5000; neighbours 6 Cl at 2.60–2.73 Å
Cl ×4 at 0.0000 0.0000 0.8392; neighbours 1 Li at 2.60 Å, 5 Na at 2.73–2.80 Å
Cl ×2 at 0.5000 0.5000 0.0000; neighbours 2 Na at 2.68 Å, 4 Li at 2.73 Å
Volume 120.2 Å³ per formula unit, formation energy −292 kcal/mol